## Relaxed crystal structure (calculated, machine-learned potential, ±0.03 eV/atom)

Na5Al2SiGe2P5O24
Space group P1 (No. 1), 117 atoms in the conventional cell
Cell: a = 8.412 Å, b = 8.419 Å, c = 21.141 Å, α = 90.11 °, β = 90.09 °, γ = 119.88 °
Na: neighbours 6 to 9 O at 2.24–3.04 Å
Al: neighbours 6 O at 1.80–2.00 Å
Si: neighbours 4 O at 1.58–1.65 Å
Ge: neighbours 6 O at 1.78–2.00 Å
P: neighbours 4 O at 1.49–1.57 Å
O: neighbours 0 to 1 P at 1.49–1.57 Å, 0 to 1 Al at 1.80–2.00 Å, 0 to 3 Na at 2.24–3.04 Å, 0 to 1 Ge at 1.78–2.00 Å, 0 to 1 Si at 1.58–1.65 Å
Volume 432.7 Å³ per formula unit, formation energy -2.627 eV/atom

---

### Na2Al4Si3Ge4S9O48
Space group P1 (No. 1), 210 atoms in the conventional cell
Cell: a = 8.101 Å, b = 14.007 Å, c = 21.523 Å, α = 90.06 °, β = 90.14 °, γ = 90.31 °
Na: neighbours 6 to 8 O at 2.23–2.99 Å
Al: neighbours 6 O at 1.69–2.07 Å
Si: neighbours 4 O at 1.56–1.67 Å
Ge: neighbours 5 to 6 O at 1.70–2.11 Å
S: neighbours 4 O at 1.43–1.52 Å
O: neighbours 0 to 1 Si at 1.56–1.67 Å, 0 to 1 Al at 1.69–2.07 Å, 0 to 1 Na at 2.23–2.99 Å, 0 to 1 Ge at 1.70–2.11 Å, 0 to 1 S at 1.43–1.52 Å
Volume 814.1 Å³ per formula unit, formation energy -2.066 eV/atom